## Crystal structures (calculated, ±1.2 kcal/mol per atom)

Sc2CoNi
Space group Fm-3m (No. 225), 16 atoms in the conventional cell
Cell: a = 6.293 Å
Sc ×8 at 0.2500 0.2500 0.2500; neighbours 4 Ni at 2.72 Å, 4 Co at 2.72 Å, 6 Sc at 3.15 Å
Co ×4 at 0.0000 0.0000 0.5000; neighbours 8 Sc at 2.72 Å, 6 Ni at 3.15 Å
Ni ×4 at 0.5000 0.5000 0.0000; neighbours 8 Sc at 2.72 Å, 6 Co at 3.15 Å
Volume 62.3 Å³ per formula unit, formation energy -40 kcal/mol
Same arrangement of atoms: Y2RuIr, HfTaMn2, CsRb2Sb, Pd2AgHg

ScCoNiSn
Space group F-43m (No. 216), 16 atoms in the conventional cell
Cell: a = 6.206 Å
Sc ×4 at 0.5000 0.0000 0.0000; neighbours 4 Ni at 2.69 Å, 4 Co at 2.69 Å, 6 Sn at 3.10 Å
Co ×4 at 0.2500 0.7500 0.7500; neighbours 4 Sc at 2.69 Å, 4 Sn at 2.69 Å, 6 Ni at 3.10 Å
Ni ×4 at 0.7500 0.7500 0.7500; neighbours 4 Sc at 2.69 Å, 4 Sn at 2.69 Å, 6 Co at 3.10 Å
Sn ×4 at 0.0000 0.5000 0.5000; neighbours 4 Co at 2.69 Å, 4 Ni at 2.69 Å, 6 Sc at 3.10 Å
Volume 59.8 Å³ per formula unit, formation energy -49 kcal/mol
Same arrangement of atoms: VFeCoSb, MnPdCuAl, VFeCoGa, MnCoRhSn


## Crystal structure (±0.03 eV per atom)

### TlCoNiSe2
Space group I-4m2 (No. 119), 10 atoms in the conventional cell
Cell: a = 3.806 Å, c = 13.689 Å
Tl ×2 at 0.5000 0.0000 0.2500
Co ×2 at 0.0000 0.0000 0.5000
Ni ×2 at 0.5000 0.5000 0.5000
Se ×4 at 0.0000 0.5000 0.3956
Volume 99.2 Å³ per formula unit, formation energy -1.53 eV per formula unit
Same arrangement of atoms: RbLiZnS2, TlCuMnSe2